Relaxed crystal structures (calculated, from a machine-learned potential, ±0.03 eV/atom)

### Li2Mn3TeO8
Space group Cc (No. 9), 56 atoms in the conventional cell
Cell: a = 5.945 Å, b = 10.292 Å, c = 9.684 Å, β = 92.22 °
Li ×4 at 0.0107 0.3375 0.0879; neighbours 4 O at 1.96–2.01 Å
Li ×4 at 0.4893 0.5023 0.0187; neighbours 4 O at 1.82–2.09 Å
Mn ×4 at 0.7551 0.4167 0.7884; neighbours 6 O at 2.04–2.20 Å
Mn ×4 at 0.2451 0.4147 0.7884; neighbours 6 O at 1.87–2.20 Å
Mn ×4 at 0.0015 0.1705 0.7908; neighbours 6 O at 1.87–2.20 Å
Te ×4 at 0.0002 0.3265 0.5170; neighbours 6 O at 1.92–1.95 Å
O ×4 at 0.7492 0.4076 0.4155; neighbours 1 Te at 1.94 Å, 2 Mn at 2.03–2.19 Å, 1 Li at 2.09 Å
O ×4 at 0.0113 0.4748 0.6433; neighbours 1 Te at 1.95 Å, 1 Li at 2.01 Å, 2 Mn at 2.03–2.20 Å
O ×4 at 0.0259 0.3278 0.8863; neighbours 3 Mn at 1.87–2.05 Å, 1 Li at 1.96 Å
O ×4 at 0.4759 0.5071 0.7055; neighbours 1 Li at 1.82 Å, 3 Mn at 1.88–2.04 Å
O ×4 at 0.2258 0.4066 0.4087; neighbours 1 Te at 1.92 Å, 1 Li at 2.08 Å, 2 Mn at 2.18 Å
O ×4 at 0.7911 0.2527 0.6465; neighbours 1 Te at 1.95 Å, 1 Li at 1.97 Å, 2 Mn at 2.02–2.19 Å
O ×4 at 0.2291 0.2527 0.6398; neighbours 1 Te at 1.93 Å, 1 Li at 2.00 Å, 2 Mn at 2.20 Å
O ×4 at 0.9898 0.8324 0.9093; neighbours 1 Te at 1.94 Å, 2 Mn at 2.02–2.18 Å, 1 Li at 2.04 Å
Volume 148.0 Å³ per formula unit, formation energy -1.931 eV/atom

### Li4Mn3V3Te2O16
Space group P1 (No. 1), 28 atoms in the conventional cell
Cell: a = 5.834 Å, b = 5.863 Å, c = 10.227 Å, α = 89.82 °, β = 89.62 °, γ = 62.69 °
Li ×1 at 0.3338 0.3057 0.9112; neighbours 4 O at 1.95–2.09 Å
Li ×1 at 0.0099 0.9960 0.9851; neighbours 4 O at 1.85–2.03 Å
Li ×1 at 0.0005 0.9948 0.4905; neighbours 4 O at 1.86–2.08 Å
Li ×1 at 0.6739 0.6942 0.3982; neighbours 4 O at 1.98–2.20 Å
Mn ×1 at 0.6644 0.1729 0.2110; neighbours 6 O at 1.91–2.32 Å, 1 V at 2.83 Å
Mn ×1 at 0.8232 0.8288 0.7149; neighbours 6 O at 1.89–2.35 Å
Mn ×1 at 0.8458 0.3283 0.7150; neighbours 6 O at 2.06–2.24 Å
V ×1 at 0.1834 0.6696 0.2239; neighbours 6 O at 1.69–2.15 Å
V ×1 at 0.1780 0.1770 0.2152; neighbours 6 O at 1.80–2.08 Å, 1 Mn at 2.83 Å
V ×1 at 0.3553 0.7880 0.7306; neighbours 6 O at 1.69–2.31 Å
Te ×1 at 0.3351 0.3287 0.5090; neighbours 4 O at 1.89–2.42 Å
Te ×1 at 0.7073 0.6399 0.9986; neighbours 4 O at 1.90–2.41 Å
O ×1 at 0.1516 0.6685 0.6082; neighbours 1 Mn at 2.02 Å, 1 Te at 2.05 Å, 1 V at 2.06 Å, 1 Li at 2.08 Å
O ×1 at 0.0151 0.4861 0.3107; neighbours 2 V at 1.89–1.97 Å, 1 Li at 2.00 Å
O ×1 at 0.3484 0.3422 0.1139; neighbours 1 Mn at 1.93 Å, 2 V at 1.97–2.04 Å, 1 Li at 2.09 Å
O ×1 at 0.9774 0.0121 0.3088; neighbours 1 Li at 1.86 Å, 1 Mn at 1.91 Å, 2 V at 2.00–2.06 Å
O ×1 at 0.0097 0.9747 0.8044; neighbours 1 Li at 1.85 Å, 2 Mn at 1.90–2.06 Å, 1 V at 1.95 Å
O ×1 at 0.1860 0.1428 0.5960; neighbours 1 Te at 1.89 Å, 1 Li at 1.99 Å, 1 Mn at 2.14 Å, 1 V at 2.31 Å
O ×1 at 0.4494 0.5638 0.3173; neighbours 1 V at 1.69 Å, 1 Li at 1.98 Å, 1 Mn at 2.32 Å
O ×1 at 0.4835 0.0448 0.3216; neighbours 1 Mn at 1.91 Å, 1 V at 1.93 Å, 1 Li at 1.99 Å, 1 Te at 2.42 Å
O ×1 at 0.2731 0.8973 0.1140; neighbours 2 V at 1.80–1.99 Å, 1 Li at 1.91 Å
O ×1 at 0.6645 0.1673 0.5886; neighbours 1 Te at 1.90 Å, 1 Li at 2.01 Å, 2 Mn at 2.15–2.19 Å
O ×1 at 0.5211 0.9547 0.8281; neighbours 1 V at 1.94 Å, 1 Mn at 1.94 Å, 1 Li at 2.02 Å, 1 Te at 2.41 Å
O ×1 at 0.4688 0.5181 0.8220; neighbours 1 V at 1.69 Å, 1 Li at 1.97 Å, 1 Mn at 2.24 Å
O ×1 at 0.6559 0.6821 0.6132; neighbours 2 Mn at 1.89–2.12 Å, 1 V at 1.97 Å, 1 Li at 2.20 Å
O ×1 at 0.8662 0.8120 0.0898; neighbours 1 Te at 1.90 Å, 1 Li at 1.96 Å, 1 V at 2.15 Å, 1 Mn at 2.26 Å
O ×1 at 0.9692 0.4951 0.8689; neighbours 1 Te at 1.90 Å, 1 Li at 1.95 Å, 2 Mn at 2.15–2.35 Å
O ×1 at 0.8497 0.3146 0.0993; neighbours 1 Te at 1.98 Å, 1 Mn at 1.99 Å, 1 Li at 2.03 Å, 1 V at 2.08 Å
Volume 310.8 Å³ per formula unit, formation energy -2.072 eV/atom

### Li4Mn7Ti2O18
Space group P2_1/c (No. 14), 62 atoms in the conventional cell
Cell: a = 2.893 Å, b = 24.287 Å, c = 8.982 Å, β = 90.62 °
Li ×4 at 0.3939 0.5040 0.6919; neighbours 4 O at 1.92–2.16 Å
Li ×4 at 0.0122 0.2900 0.6831; neighbours 4 O at 1.93–2.21 Å
Ti ×4 at 0.3924 0.3966 0.4851; neighbours 6 O at 1.87–2.06 Å, 2 Ti at 2.89 Å
Mn ×2 at 0.5000 0.0000 0.5000; neighbours 6 O at 1.89–2.23 Å, 2 Mn at 2.81 Å
Mn ×4 at 0.4130 0.1883 0.4861; neighbours 6 O at 1.91–2.64 Å
Mn ×4 at 0.0798 0.9150 0.6624; neighbours 6 O at 1.90–1.97 Å, 1 Mn at 2.81 Å
Mn ×4 at 0.0999 0.6909 0.6815; neighbours 6 O at 1.90–1.93 Å
O ×4 at 0.4387 0.0798 0.4790; neighbours 4 Mn at 1.90–2.64 Å
O ×4 at 0.1060 0.5577 0.5639; neighbours 2 Ti at 1.87 Å, 1 Li at 1.92 Å
O ×4 at 0.9023 0.3383 0.5158; neighbours 1 Mn at 1.91 Å, 1 Li at 1.93 Å, 2 Ti at 2.02–2.06 Å
O ×4 at 0.0862 0.8369 0.6397; neighbours 3 Mn at 1.91–1.95 Å, 1 Li at 1.98 Å
O ×4 at 0.5999 0.7408 0.6511; neighbours 3 Mn at 1.91–2.12 Å, 1 Li at 2.21 Å
O ×4 at 0.0883 0.9934 0.6616; neighbours 3 Mn at 1.89–2.23 Å, 2 Li at 1.94–2.00 Å
O ×4 at 0.9112 0.2122 0.6118; neighbours 3 Mn at 1.91–1.94 Å, 1 Li at 2.02 Å
O ×4 at 0.6023 0.6413 0.7134; neighbours 2 Mn at 1.90 Å, 1 Ti at 2.01 Å
O ×4 at 0.4069 0.4152 0.6914; neighbours 1 Ti at 1.91 Å, 2 Mn at 1.94–1.97 Å, 1 Li at 2.16 Å
Volume 315.5 Å³ per formula unit, formation energy -2.281 eV/atom

### Li3Mn4TiO8
Space group P-1 (No. 2), 32 atoms in the conventional cell
Cell: a = 5.961 Å, b = 6.048 Å, c = 10.410 Å, α = 89.45 °, β = 73.67 °, γ = 60.91 °
Li ×1 at 0.0000 0.5000 0.5000; neighbours 6 O at 2.24–2.34 Å
Li ×1 at 0.0000 0.0000 0.0000; neighbours 6 O at 2.24–2.34 Å
Li ×2 at 0.4942 0.7688 0.7532; neighbours 6 O at 2.07–2.28 Å
Li ×2 at 0.9815 0.7655 0.2572; neighbours 5 O at 2.04–2.25 Å
Ti ×2 at 0.4946 0.7324 0.2501; neighbours 6 O at 1.89–2.10 Å
Mn ×2 at 0.9960 0.7557 0.7474; neighbours 6 O at 2.13–2.26 Å
Mn ×1 at 0.5000 0.5000 0.5000; neighbours 6 O at 2.14–2.17 Å
Mn ×1 at 0.5000 0.0000 0.0000; neighbours 6 O at 1.94–2.22 Å
Mn ×1 at 0.0000 0.0000 0.5000; neighbours 6 O at 2.13–2.18 Å
Mn ×1 at 0.0000 0.5000 0.0000; neighbours 6 O at 2.14–2.17 Å
Mn ×1 at 0.5000 0.5000 0.0000; neighbours 6 O at 2.13–2.19 Å
Mn ×1 at 0.5000 0.0000 0.5000; neighbours 6 O at 1.95–2.22 Å
O ×2 at 0.2625 0.6352 0.3661; neighbours 1 Ti at 1.89 Å, 3 Li at 2.12–2.28 Å, 2 Mn at 2.14–2.18 Å
O ×2 at 0.2832 0.1271 0.8765; neighbours 2 Mn at 1.97–2.17 Å, 1 Ti at 2.07 Å, 3 Li at 2.10–2.26 Å
O ×2 at 0.7233 0.6674 0.8869; neighbours 4 Mn at 1.94–2.14 Å, 1 Li at 2.10 Å
O ×2 at 0.7283 0.1184 0.3848; neighbours 4 Mn at 1.95–2.26 Å, 2 Li at 2.10–2.11 Å
O ×2 at 0.7271 0.4000 0.1383; neighbours 1 Ti at 1.94 Å, 2 Li at 2.12–2.34 Å, 3 Mn at 2.13–2.17 Å
O ×2 at 0.7159 0.9088 0.6277; neighbours 3 Mn at 2.00–2.20 Å, 2 Li at 2.07–2.34 Å, 1 Ti at 2.10 Å
O ×2 at 0.2507 0.8639 0.1389; neighbours 1 Ti at 1.97 Å, 2 Li at 2.06–2.24 Å, 3 Mn at 2.15–2.22 Å
O ×2 at 0.2559 0.3725 0.6377; neighbours 1 Ti at 2.01 Å, 2 Li at 2.04–2.24 Å, 3 Mn at 2.15–2.22 Å
Volume 155.5 Å³ per formula unit, formation energy -2.348 eV/atom

### Li4Mn3Ti2O10
Space group P-1 (No. 2), 19 atoms in the conventional cell
Cell: a = 5.108 Å, b = 5.187 Å, c = 7.832 Å, α = 72.18 °, β = 73.57 °, γ = 78.17 °
Li ×2 at 0.2453 0.5264 0.6034; neighbours 5 O at 2.03–2.15 Å
Li ×2 at 0.3806 0.4214 0.2513; neighbours 5 O at 1.94–2.41 Å
Ti ×2 at 0.0859 0.9479 0.3229; neighbours 6 O at 1.84–2.18 Å, 1 Ti at 2.85 Å
Mn ×1 at 0.0000 0.5000 0.0000; neighbours 6 O at 2.14–2.16 Å
Mn ×2 at 0.3253 0.0167 0.8807; neighbours 6 O at 1.89–2.61 Å
O ×2 at 0.9963 0.7517 0.1726; neighbours 3 Mn at 1.89–2.61 Å, 1 Ti at 1.96 Å, 2 Li at 2.15–2.41 Å
O ×2 at 0.1088 0.2199 0.4455; neighbours 2 Ti at 1.85–1.97 Å, 2 Li at 1.94–2.06 Å
O ×2 at 0.3342 0.1940 0.0749; neighbours 3 Mn at 1.92–2.16 Å, 1 Li at 2.16 Å, 1 Ti at 2.18 Å
O ×2 at 0.2343 0.7767 0.7738; neighbours 2 Mn at 1.89–2.14 Å, 2 Li at 2.01–2.11 Å, 1 Ti at 2.09 Å
O ×2 at 0.4133 0.7249 0.3368; neighbours 1 Ti at 1.84 Å, 3 Li at 1.94–2.05 Å, 1 Mn at 2.13 Å
Volume 187.9 Å³ per formula unit, formation energy -2.548 eV/atom

### Li2MnTi3O8
Space group P31c (No. 159), 28 atoms in the conventional cell
Cell: a = 5.897 Å, c = 9.807 Å
Li ×2 at 0.3333 0.6667 0.8953; neighbours 4 O at 1.97–2.09 Å
Li ×2 at 0.0000 0.0000 0.9968; neighbours 4 O at 1.79–1.91 Å
Ti ×6 at 0.2044 0.8679 0.2156; neighbours 6 O at 1.82–2.12 Å
Mn ×2 at 0.3333 0.6667 0.4947; neighbours 6 O at 2.12–2.27 Å
O ×2 at 0.3333 0.6667 0.1089; neighbours 3 Ti at 2.00 Å, 1 Li at 2.09 Å
O ×2 at 0.0000 0.0000 0.3143; neighbours 1 Li at 1.79 Å, 3 Ti at 1.98 Å
O ×6 at 0.1534 0.8423 0.6057; neighbours 2 Ti at 1.85–2.12 Å, 1 Li at 1.91 Å, 1 Mn at 2.12 Å
O ×6 at 0.0282 0.5159 0.3267; neighbours 2 Ti at 1.82–2.10 Å, 1 Li at 1.97 Å, 1 Mn at 2.27 Å
Volume 147.7 Å³ per formula unit, formation energy -2.937 eV/atom
Same arrangement of atoms: Li2NiCr3O8, Li2NiTi3O8, Li2FeTi3O8, Li2MnV3O8

### Li2Mn3TiO8
Space group P-1 (No. 2), 14 atoms in the conventional cell
Cell: a = 5.760 Å, b = 5.808 Å, c = 5.853 Å, α = 118.58 °, β = 91.79 °, γ = 118.59 °
Li ×2 at 0.8910 0.2652 0.1297; neighbours 4 O at 1.94–2.04 Å
Ti ×1 at 0.5000 0.0000 0.5000; neighbours 6 O at 1.93–1.98 Å, 2 Mn at 2.88 Å
Mn ×1 at 0.5000 0.5000 0.0000; neighbours 6 O at 1.90–2.20 Å
Mn ×1 at 0.5000 0.5000 0.5000; neighbours 6 O at 1.92–2.15 Å
Mn ×1 at 0.0000 0.0000 0.5000; neighbours 6 O at 1.90–1.94 Å, 2 Ti at 2.88 Å
O ×2 at 0.2454 0.9820 0.7074; neighbours 2 Mn at 1.91–2.20 Å, 1 Ti at 1.93 Å, 1 Li at 1.97 Å
O ×2 at 0.7018 0.4670 0.7366; neighbours 2 Mn at 1.92–1.95 Å, 1 Li at 1.94 Å, 1 Ti at 1.98 Å
O ×2 at 0.2561 0.0336 0.2917; neighbours 2 Mn at 1.94–1.97 Å, 1 Ti at 1.97 Å, 1 Li at 2.04 Å
O ×2 at 0.2346 0.4484 0.7467; neighbours 3 Mn at 1.90–2.15 Å, 1 Li at 1.96 Å
Volume 142.1 Å³ per formula unit, formation energy -2.363 eV/atom

### Li3Mn2TiO6
Space group C2/m (No. 12), 48 atoms in the conventional cell
Cell: a = 15.867 Å, b = 2.908 Å, c = 11.816 Å, β = 124.79 °
Li ×2 at 0.0000 0.0000 0.5000; neighbours 6 O at 2.16–2.24 Å
Li ×2 at 0.5000 0.5000 0.0000; neighbours 6 O at 2.14–2.16 Å
Li ×4 at 0.6667 0.0000 0.0040; neighbours 6 O at 2.07–2.36 Å
Li ×4 at 0.6582 0.0000 0.4984; neighbours 6 O at 1.98–2.48 Å
Ti ×4 at 0.5106 0.5000 0.7637; neighbours 6 O at 1.85–2.12 Å
Mn ×4 at 0.6681 0.0000 0.7427; neighbours 6 O at 2.06–2.24 Å
Mn ×4 at 0.6700 0.0000 0.2540; neighbours 6 O at 1.96–2.29 Å
O ×4 at 0.6528 0.5000 0.8699; neighbours 1 Ti at 1.85 Å, 3 Li at 2.07–2.36 Å, 2 Mn at 2.20 Å
O ×4 at 0.6514 0.5000 0.3488; neighbours 2 Mn at 1.96 Å, 1 Ti at 2.12 Å, 3 Li at 2.24–2.48 Å
O ×4 at 0.8346 0.0000 0.3823; neighbours 3 Li at 1.98–2.16 Å, 3 Mn at 2.06–2.14 Å
O ×4 at 0.3343 0.5000 0.8611; neighbours 3 Mn at 1.97–2.17 Å, 3 Li at 2.16 Å
O ×4 at 0.5053 0.0000 0.8716; neighbours 2 Ti at 1.97 Å, 3 Li at 2.11–2.14 Å, 1 Mn at 2.29 Å
O ×4 at 0.5012 0.0000 0.3568; neighbours 2 Ti at 1.97 Å, 3 Li at 2.06–2.24 Å, 1 Mn at 2.24 Å
Volume 111.9 Å³ per formula unit, formation energy -2.456 eV/atom